Relaxed crystal structures (computed, ±0.05 eV/atom)

### V5BSi2
Space group I4/mcm (No. 140), 32 atoms in the conventional cell
Cell: a = 6.038 Å, c = 10.802 Å
V ×4 at 0.0000 0.0000 0.0000
V ×16 at 0.1673 0.6673 0.3420
Si ×8 at 0.6333 0.1333 0.5000
B ×4 at 0.5000 0.5000 0.2500
Volume 98.5 Å³ per formula unit, formation energy -0.378 eV/atom
Same arrangement of atoms: Ho5Pt2Sb, Ho5Co2Bi, Ta5BGe2, Er5Ni2Sb

---

### V5B2Si
Space group I4/mcm (No. 140), 32 atoms in the conventional cell
Cell: a = 5.774 Å, c = 10.725 Å
V ×16 at 0.3303 0.1697 0.3624
V ×4 at 0.5000 0.5000 0.5000
Si ×4 at 0.0000 0.0000 0.2500
B ×8 at 0.1152 0.6152 0.0000
Volume 89.4 Å³ per formula unit, formation energy -0.681 eV/atom
Same arrangement of atoms: Cr5B2P, Mn5B2P, Mn5B2Si, Ca5Cu2Cd

---

### W10B3Si3
Space group Fmm2 (No. 42), 64 atoms in the conventional cell
Cell: a = 8.590 Å, b = 11.091 Å, c = 8.747 Å
Si ×4 at 0.5000 0.5000 0.3709
Si ×8 at 0.7500 0.2500 0.2541
B ×8 at 0.6252 0.0000 0.4983
B ×4 at 0.0000 0.0000 0.6307
W ×16 at 0.3293 0.3571 0.5057
W ×8 at 0.5000 0.3586 0.8395
W ×8 at 0.5000 0.3545 0.1484
W ×8 at 0.2568 0.5000 0.7476
Volume 208.3 Å³ per formula unit, formation energy -0.168 eV/atom

---

### SmB4
Space group P4/mbm (No. 127), 20 atoms in the conventional cell
Cell: a = 7.145 Å, c = 4.049 Å
Sm ×4 at 0.6836 0.1836 0.0000
B ×8 at 0.4617 0.3244 0.5000
B ×4 at 0.0000 0.0000 0.2033
B ×4 at 0.0872 0.5872 0.5000
Volume 51.7 Å³ per formula unit, formation energy -0.650 eV/atom
Same arrangement of atoms: ThB4, YB4, UB4, PuB4

---

### SmB6
Space group Pm-3m (No. 221), 7 atoms in the conventional cell
Cell: a = 4.123 Å
Sm ×1 at 0.0000 0.0000 0.0000
B ×6 at 0.2002 0.5000 0.5000
Volume 70.1 Å³ per formula unit, formation energy -0.524 eV/atom
Same arrangement of atoms: LuB6, HfB6, NdB6, ErB6

---

### SmB12
Space group Fm-3m (No. 225), 52 atoms in the conventional cell
Cell: a = 7.503 Å
Sm ×4 at 0.0000 0.0000 0.0000
B ×48 at 0.3312 0.0000 0.8312
Volume 105.6 Å³ per formula unit, formation energy -0.248 eV/atom
Same arrangement of atoms: ScB12, TmB12, ErB12, TbB12

---

### SrSmB12
Space group P4/mmm (No. 123), 14 atoms in the conventional cell
Cell: a = 4.146 Å, c = 8.297 Å
Sr ×1 at 0.5000 0.5000 0.5000
Sm ×1 at 0.5000 0.5000 0.0000
B ×8 at 0.7014 0.0000 0.2482
B ×2 at 0.0000 0.0000 0.3982
B ×2 at 0.0000 0.0000 0.9003
Volume 142.7 Å³ per formula unit, formation energy -0.507 eV/atom
Same arrangement of atoms: SmYB12, LaGdB12, SrLaB12

---

### BSn3
Space group Fm-3m (No. 225), 16 atoms in the conventional cell
Cell: a = 7.047 Å
Sn ×8 at 0.7500 0.2500 0.2500
Sn ×4 at 0.0000 0.0000 0.0000
B ×4 at 0.5000 0.0000 0.0000
Volume 87.5 Å³ per formula unit, formation energy 0.928 eV/atom


Isostructural QB, Q = V, Nb and Ta, Cmcm (No. 63)

compound	a (Å)	b (Å)	c (Å)	Q–B distance (Å)	formation energy (eV/atom)
VB	3.037	8.030	2.963	2.23	−0.829
NbB	3.287	8.696	3.160	2.40	−0.845
TaB	3.275	8.662	3.148	2.39	−0.886


Relaxed crystal structures (±0.07 eV/atom)

### DyVB4
Space group Pbam (No. 55), 24 atoms in the conventional cell
Cell: a = 5.979 Å, b = 11.578 Å, c = 3.437 Å
Dy ×4 at 0.1247 0.3487 0.0000; neighbours 14 B at 2.61–2.76 Å, 4 V at 3.07–3.11 Å, 5 Dy at 3.44–3.81 Å
V ×4 at 0.1277 0.0831 0.0000; neighbours 10 B at 2.29–2.32 Å, 3 V at 2.46–3.44 Å, 4 Dy at 3.07–3.11 Å
B ×4 at 0.2866 0.1857 0.5000; neighbours 3 B at 1.81–1.85 Å, 2 V at 2.30 Å, 4 Dy at 2.68–2.73 Å
B ×4 at 0.3648 0.0325 0.5000; neighbours 3 B at 1.76–1.83 Å, 2 V at 2.30 Å, 4 Dy at 2.69–2.74 Å
B ×4 at 0.3853 0.4527 0.5000; neighbours 3 B at 1.76 Å, 4 V at 2.29 Å, 2 Dy at 2.61 Å
B ×4 at 0.4769 0.3076 0.5000; neighbours 3 B at 1.77–1.85 Å, 2 V at 2.32 Å, 4 Dy at 2.65–2.76 Å
Volume 59.5 Å³ per formula unit, formation energy -0.754 eV/atom

---

### Dy3WB7
Space group Cmcm (No. 63), 44 atoms in the conventional cell
Cell: a = 3.435 Å, b = 15.921 Å, c = 9.428 Å
Dy ×8 at 0.0000 0.1070 0.4392; neighbours 11 B at 2.64–2.72 Å, 2 W at 3.05–3.12 Å, 7 Dy at 3.42–3.66 Å
Dy ×4 at 0.5000 0.2552 0.2500; neighbours 11 B at 2.64–3.35 Å, 1 W at 3.05 Å, 8 Dy at 3.42–3.66 Å
B ×8 at 0.0000 0.2726 0.4677; neighbours 3 B at 1.83–1.96 Å, 6 Dy at 2.65–2.72 Å
B ×8 at 0.0000 0.3653 0.1473; neighbours 3 B at 1.83–1.94 Å, 2 W at 2.36 Å, 4 Dy at 2.64 Å
B ×8 at 0.0000 0.4803 0.0916; neighbours 3 B at 1.81–1.90 Å, 2 W at 2.34 Å, 4 Dy at 2.64–2.67 Å
B ×4 at 0.5000 0.0450 0.2500; neighbours 2 B at 1.81 Å, 2 W at 2.33 Å, 5 Dy at 2.67–3.35 Å
W ×4 at 0.5000 0.4465 0.2500; neighbours 10 B at 2.33–2.36 Å, 5 Dy at 3.05–3.12 Å, 2 W at 3.44 Å
Volume 128.9 Å³ per formula unit, formation energy -0.650 eV/atom

---

### ErB12
Space group Fm-3m (No. 225), 52 atoms in the conventional cell
Cell: a = 7.446 Å
Er ×4 at 0.0000 0.5000 0.5000; neighbours 24 B at 2.77 Å
B ×48 at 0.1691 0.6691 0.0000; neighbours 5 B at 1.70–1.78 Å, 2 Er at 2.77 Å
Volume 103.2 Å³ per formula unit, formation energy -0.258 eV/atom
Same arrangement of atoms: EuB12, ZrB12, TmB12, TiB12

---

### ErFe2B2
Space group I4/mmm (No. 139), 10 atoms in the conventional cell
Cell: a = 3.482 Å, c = 9.351 Å
Er ×2 at 0.5000 0.5000 0.5000; neighbours 8 B at 2.66 Å, 8 Fe at 2.91 Å, 4 Er at 3.48 Å
Fe ×4 at 0.5000 0.0000 0.7500; neighbours 4 B at 2.19 Å, 8 Fe at 2.46–3.48 Å, 4 Er at 2.91 Å
B ×4 at 0.0000 0.0000 0.6074; neighbours 1 B at 2.01 Å, 4 Fe at 2.19 Å, 4 Er at 2.66 Å
Volume 56.7 Å³ per formula unit, formation energy -0.406 eV/atom

---

### ErFeB4
Space group Pbam (No. 55), 24 atoms in the conventional cell
Cell: a = 5.852 Å, b = 11.316 Å, c = 3.345 Å
Er ×4 at 0.6270 0.3498 0.5000; neighbours 14 B at 2.55–2.68 Å, 4 Fe at 2.96–3.04 Å, 5 Er at 3.34–3.71 Å
Fe ×4 at 0.6332 0.0882 0.5000; neighbours 10 B at 2.18–2.27 Å, 3 Fe at 2.53–3.34 Å, 4 Er at 2.96–3.04 Å
B ×4 at 0.7837 0.1842 0.0000; neighbours 3 B at 1.79–1.80 Å, 2 Fe at 2.18 Å, 4 Er at 2.64–2.67 Å
B ×4 at 0.8619 0.0316 0.0000; neighbours 3 B at 1.71–1.79 Å, 2 Fe at 2.24 Å, 4 Er at 2.65 Å
B ×4 at 0.8882 0.4536 0.0000; neighbours 3 B at 1.68–1.72 Å, 4 Fe at 2.25 Å, 2 Er at 2.55 Å
B ×4 at 0.9757 0.3088 0.0000; neighbours 3 B at 1.72–1.80 Å, 2 Fe at 2.24 Å, 4 Er at 2.61–2.68 Å
Volume 55.4 Å³ per formula unit, formation energy -0.657 eV/atom

---

### NdErFe14B
Space group P4_2/mnm (No. 136), 68 atoms in the conventional cell
Cell: a = 8.717 Å, c = 11.992 Å
Nd ×4 at 0.2330 0.7670 0.5000; neighbours 16 Fe at 3.01–3.19 Å, 2 B at 3.26 Å, 2 Er at 3.75 Å
Er ×4 at 0.6461 0.6461 0.5000; neighbours 1 B at 2.82 Å, 16 Fe at 3.01–3.34 Å, 1 Er at 3.60 Å, 2 Nd at 3.75 Å
Fe ×16 at 0.9327 0.7245 0.3720; neighbours 1 B at 2.08 Å, 10 Fe at 2.43–3.07 Å, 1 Er at 3.01 Å, 1 Nd at 3.06 Å
Fe ×16 at 0.1411 0.5363 0.3252; neighbours 10 Fe at 2.36–2.63 Å, 1 Nd at 3.01 Å, 1 Er at 3.22 Å
Fe ×8 at 0.1823 0.8177 0.2525; neighbours 12 Fe at 2.62–2.78 Å, 1 Nd at 3.03 Å, 1 Er at 3.06 Å
Fe ×8 at 0.4029 0.5971 0.2997; neighbours 9 Fe at 2.36–2.78 Å, 1 Nd at 3.19 Å, 2 Er at 3.23 Å
Fe ×4 at 0.0000 0.5000 0.5000; neighbours 8 Fe at 2.45–2.56 Å, 2 Nd at 3.09 Å, 2 Er at 3.34 Å
Fe ×4 at 0.5000 0.5000 0.1162; neighbours 2 B at 2.08 Å, 9 Fe at 2.48–2.79 Å, 2 Nd at 3.19 Å
B ×4 at 0.8746 0.8746 0.5000; neighbours 6 Fe at 2.08 Å, 1 Er at 2.82 Å, 2 Nd at 3.26 Å
Volume 227.8 Å³ per formula unit, formation energy -0.049 eV/atom
Same arrangement of atoms: ErThFe14B, DyErFe14B, PrErFe14B, NdHoFe14B

---

### ErFe3B4O12
Space group R32 (No. 155), 60 atoms in the conventional cell
Cell: a = 9.505 Å, c = 7.503 Å
Er ×3 at 0.0000 0.0000 0.0000; neighbours 12 O at 2.32–3.14 Å
Fe ×9 at 0.8825 0.2158 0.6667; neighbours 6 O at 1.97–2.02 Å
B ×3 at 0.0000 0.0000 0.5000; neighbours 3 O at 1.37 Å
B ×9 at 0.4491 0.4491 0.5000; neighbours 3 O at 1.37 Å
O ×9 at 0.8556 0.8556 0.5000; neighbours 1 B at 1.37 Å, 2 Fe at 2.01 Å
O ×9 at 0.5930 0.5930 0.5000; neighbours 1 B at 1.37 Å, 2 Fe at 2.02 Å, 2 Er at 3.14 Å
O ×18 at 0.4569 0.3090 0.5132; neighbours 1 B at 1.37 Å, 1 Fe at 1.97 Å, 1 Er at 2.32 Å
Volume 195.7 Å³ per formula unit, formation energy -2.517 eV/atom
Same arrangement of atoms: GdAl3B4O12, NdAl3B4O12, ErAl3B4O12, CeSc3B4O12

---

### ErThFe14B
Space group P4_2/mnm (No. 136), 68 atoms in the conventional cell
Cell: a = 8.718 Å, c = 12.009 Å
Er ×4 at 0.6462 0.6462 0.5000; neighbours 1 B at 2.83 Å, 16 Fe at 3.01–3.34 Å, 1 Er at 3.60 Å, 2 Th at 3.76 Å
Th ×4 at 0.2322 0.7678 0.5000; neighbours 16 Fe at 3.02–3.19 Å, 2 B at 3.25 Å, 2 Er at 3.76 Å
Fe ×16 at 0.9321 0.7247 0.3714; neighbours 1 B at 2.09 Å, 10 Fe at 2.43–3.09 Å, 1 Er at 3.01 Å, 1 Th at 3.06 Å
Fe ×16 at 0.1409 0.5364 0.3252; neighbours 10 Fe at 2.36–2.64 Å, 1 Th at 3.02 Å, 1 Er at 3.22 Å
Fe ×8 at 0.1820 0.8180 0.2513; neighbours 12 Fe at 2.62–2.79 Å, 1 Th at 3.05 Å, 1 Er at 3.05 Å
Fe ×8 at 0.4027 0.5973 0.3014; neighbours 9 Fe at 2.36–2.79 Å, 1 Th at 3.18 Å, 2 Er at 3.22 Å
Fe ×4 at 0.5000 0.5000 0.1180; neighbours 2 B at 2.09 Å, 9 Fe at 2.47–2.83 Å, 2 Th at 3.19 Å
Fe ×4 at 0.0000 0.5000 0.5000; neighbours 8 Fe at 2.45–2.56 Å, 2 Th at 3.09 Å, 2 Er at 3.34 Å
B ×4 at 0.8755 0.8755 0.5000; neighbours 6 Fe at 2.09 Å, 1 Er at 2.83 Å, 2 Th at 3.25 Å
Volume 228.2 Å³ per formula unit, formation energy -0.067 eV/atom
Same arrangement of atoms: PrNdFe14B, NdHoFe14B, DyErFe14B, PrNdCo14B